Crystal structure (computed, machine-learned potential, ±5 kJ/mol per atom)

TmCrB4
Space group Pbam (No. 55), 24 atoms in the conventional cell
Cell: a = 5.877 Å, b = 11.358 Å, c = 3.400 Å
Tm ×4; neighbours 14 B at 2.57–2.71 Å, 4 Cr at 3.01–3.05 Å, 5 Tm at 3.40–3.73 Å
Cr ×4; neighbours 10 B at 2.23–2.29 Å, 3 Cr at 2.34–3.40 Å, 4 Tm at 3.01–3.05 Å
B ×4; neighbours 3 B at 1.79–1.81 Å, 2 Cr at 2.27 Å, 4 Tm at 2.66–2.69 Å
B ×4; neighbours 3 B at 1.72–1.79 Å, 2 Cr at 2.28 Å, 4 Tm at 2.66–2.69 Å
B ×4; neighbours 3 B at 1.72 Å, 4 Cr at 2.23 Å, 2 Tm at 2.57 Å
B ×4; neighbours 3 B at 1.73–1.81 Å, 2 Cr at 2.29 Å, 4 Tm at 2.61–2.71 Å
Volume 56.7 Å³ per formula unit, formation energy −415 kJ/mol